## Crystal structures (calculated, machine-learned potential, ±1.2 kcal/mol per atom)

SmFe2Ge2
Space group I4/mmm (No. 139), 10 atoms in the conventional cell
Cell: a = 3.961 Å, c = 10.734 Å
Sm ×2 at 0.0000 0.0000 0.0000; neighbours 8 Ge at 3.07 Å, 8 Fe at 3.34 Å, 4 Sm at 3.96 Å
Fe ×4 at 0.0000 0.5000 0.2500; neighbours 4 Ge at 2.44 Å, 4 Fe at 2.80 Å, 4 Sm at 3.34 Å
Ge ×4 at 0.5000 0.5000 0.1179; neighbours 4 Fe at 2.44 Å, 1 Ge at 2.53 Å, 4 Sm at 3.07 Å
Volume 84.2 Å³ per formula unit, formation energy -61 kcal/mol
Same arrangement of atoms: TbAg2Si2, HoMn2Si2, HoMn2Ge2, YMn2Ge2

---

HfRu2In
Space group P4/mmm (No. 123), 4 atoms in the conventional cell
Cell: a = 4.459 Å, c = 3.253 Å
Hf ×1 at 0.0000 0.0000 0.0000; neighbours 8 Ru at 2.76 Å, 4 In at 3.15 Å, 2 Hf at 3.25 Å
In ×1 at 0.5000 0.5000 0.0000; neighbours 8 Ru at 2.76 Å, 4 Hf at 3.15 Å, 2 In at 3.25 Å
Ru ×2 at 0.0000 0.5000 0.5000; neighbours 4 In at 2.76 Å, 4 Hf at 2.76 Å, 6 Ru at 3.15–3.25 Å
Volume 64.7 Å³ per formula unit, formation energy -49 kcal/mol
Same arrangement of atoms: ScFeRh2, Ta2MoMn, Sc2CoPt, Zr2ReRh

---

Li2MnCr3O8
Space group R32 (No. 155), 168 atoms in the conventional cell
Cell: a = 11.534 Å, c = 14.153 Å
Li ×18 at 0.0009 0.5025 0.6244; neighbours 4 O at 1.92–1.96 Å
Li ×6 at 0.6667 0.3333 0.7066; neighbours 4 O at 1.93–1.95 Å
Mn ×9 at 0.2495 0.2495 0.5000; neighbours 6 O at 1.89–1.93 Å
Mn ×3 at 0.0000 0.0000 0.0000; neighbours 6 O at 1.90 Å
Cr ×18 at 0.9171 0.8334 0.8354; neighbours 6 O at 1.95–1.99 Å
Cr ×9 at 0.2508 0.0000 0.5000; neighbours 6 O at 1.88–1.95 Å
Cr ×9 at 0.3333 0.1657 0.6667; neighbours 6 O at 1.97–1.98 Å
O ×18 at 0.9825 0.7373 0.7564; neighbours 1 Mn at 1.89 Å, 1 Li at 1.94 Å, 2 Cr at 1.97 Å
O ×18 at 0.1660 0.3277 0.5718; neighbours 1 Mn at 1.91 Å, 1 Li at 1.94 Å, 2 Cr at 1.95–1.99 Å
O ×18 at 0.9851 0.2471 0.7576; neighbours 3 Cr at 1.88–1.98 Å, 1 Li at 1.96 Å
O ×18 at 0.8508 0.9251 0.9163; neighbours 1 Mn at 1.90 Å, 1 Li at 1.92 Å, 2 Cr at 1.95 Å
O ×6 at 0.0000 0.0000 0.7629; neighbours 1 Li at 1.93 Å, 3 Cr at 1.96 Å
O ×18 at 0.1816 0.0902 0.5761; neighbours 2 Cr at 1.93–1.98 Å, 1 Mn at 1.93 Å, 1 Li at 1.95 Å
Volume 135.9 Å³ per formula unit, formation energy -722 kcal/mol
Same arrangement of atoms: Li2CoCr3O8

---

Al2H17C4P3N2O12
Space group C2/c (No. 15), 320 atoms in the conventional cell
Cell: a = 18.443 Å, b = 4.976 Å, c = 34.940 Å, β = 98.28 °
Al ×8 at 0.7132 0.2191 0.3768; neighbours 4 O at 1.73 Å
Al ×8 at 0.9026 0.7823 0.3957; neighbours 4 O at 1.73 Å
P ×8 at 0.0469 0.7930 0.3623; neighbours 4 O at 1.48–1.57 Å
P ×8 at 0.8509 0.2883 0.4367; neighbours 4 O at 1.50–1.54 Å
P ×8 at 0.7642 0.7146 0.3370; neighbours 4 O at 1.50–1.54 Å
H ×8 at 0.8138 0.1598 0.2367; neighbours 1 N at 1.04 Å
H ×8 at 0.8153 0.9520 0.2738; neighbours 1 N at 1.04 Å
H ×8 at 0.8773 0.5328 0.5029; neighbours 1 N at 1.04 Å
H ×8 at 0.8679 0.8675 0.4959; neighbours 1 N at 1.04 Å
H ×8 at 0.0391 0.3822 0.3383; neighbours 1 O at 1.00 Å
H ×8 at 0.8584 0.7159 0.2232; neighbours 1 C at 1.09 Å
H ×8 at 0.9348 0.7795 0.2598; neighbours 1 C at 1.09 Å
H ×8 at 0.9205 0.9796 0.2171; neighbours 1 C at 1.09 Å
H ×8 at 0.8594 0.3959 0.2940; neighbours 1 C at 1.09 Å
H ×8 at 0.9325 0.3453 0.2666; neighbours 1 C at 1.09 Å
H ×8 at 0.9255 0.1386 0.3070; neighbours 1 C at 1.09 Å
H ×8 at 0.7741 0.6267 0.5294; neighbours 1 C at 1.09 Å
H ×8 at 0.8126 0.9341 0.5496; neighbours 1 C at 1.09 Å
H ×8 at 0.8452 0.6198 0.5693; neighbours 1 C at 1.09 Å
H ×8 at 0.9926 0.7672 0.5162; neighbours 1 C at 1.09 Å
H ×8 at 0.9681 0.6154 0.5588; neighbours 1 C at 1.09 Å
H ×8 at 0.9544 0.9653 0.5508; neighbours 1 C at 1.09 Å
C ×8 at 0.8939 0.8693 0.2381; neighbours 3 H at 1.09 Å, 1 N at 1.48 Å
C ×8 at 0.8945 0.2475 0.2831; neighbours 3 H at 1.09 Å, 1 N at 1.48 Å
C ×8 at 0.8236 0.7262 0.5430; neighbours 3 H at 1.09 Å, 1 N at 1.48 Å
C ×8 at 0.9540 0.7695 0.5369; neighbours 3 H at 1.09 Å, 1 N at 1.48 Å
N ×8 at 0.8491 0.0569 0.2576; neighbours 2 H at 1.04 Å, 2 C at 1.48 Å
N ×8 at 0.8793 0.7180 0.5165; neighbours 2 H at 1.04 Å, 2 C at 1.48 Å
O ×8 at 0.0340 0.0596 0.3437; neighbours 1 P at 1.48 Å
O ×8 at 0.8637 0.2097 0.4785; neighbours 1 P at 1.50 Å
O ×8 at 0.8786 0.5783 0.4325; neighbours 1 P at 1.54 Å, 1 Al at 1.74 Å
O ×8 at 0.7251 0.8860 0.3645; neighbours 1 P at 1.54 Å, 1 Al at 1.73 Å
O ×8 at 0.7498 0.8071 0.2958; neighbours 1 P at 1.50 Å
O ×8 at 0.8472 0.7220 0.3518; neighbours 1 P at 1.54 Å, 1 Al at 1.74 Å
O ×8 at 0.8918 0.1104 0.4108; neighbours 1 P at 1.54 Å, 1 Al at 1.74 Å
O ×8 at 0.1238 0.7601 0.3858; neighbours 1 P at 1.54 Å, 1 Al at 1.73 Å
O ×8 at 0.7686 0.2826 0.4206; neighbours 1 P at 1.54 Å, 1 Al at 1.74 Å
O ×8 at 0.7371 0.4241 0.3404; neighbours 1 P at 1.54 Å, 1 Al at 1.74 Å
O ×8 at 0.9937 0.7248 0.3912; neighbours 1 P at 1.54 Å, 1 Al at 1.73 Å
O ×8 at 0.0374 0.5731 0.3297; neighbours 1 H at 1.00 Å, 1 P at 1.57 Å
Volume 396.6 Å³ per formula unit, formation energy -1255 kcal/mol

---

PmErPd2
Space group Fm-3m (No. 225), 16 atoms in the conventional cell
Cell: a = 6.975 Å
Pm ×4 at 0.5000 0.0000 0.0000; neighbours 8 Pd at 3.02 Å, 6 Er at 3.49 Å, 12 Pm at 4.93 Å
Er ×4 at 0.0000 0.0000 0.0000; neighbours 8 Pd at 3.02 Å, 6 Pm at 3.49 Å
Pd ×8 at 0.2500 0.2500 0.7500; neighbours 4 Er at 3.02 Å, 4 Pm at 3.02 Å
Volume 84.8 Å³ per formula unit, formation energy -80 kcal/mol
Same arrangement of atoms: ThAu2In, AcAu2Hg, YbSmPt2

---

Ba2AlV3O8
Space group P2 (No. 3), 14 atoms in the conventional cell
Cell: a = 3.915 Å, b = 4.120 Å, c = 10.877 Å, β = 98.24 °
Ba ×2 at 0.5691 0.0063 0.1739; neighbours 12 O at 2.71–3.50 Å
Al ×1 at 0.5000 0.1004 0.5000; neighbours 4 O at 1.72–1.86 Å
V ×2 at 0.1346 0.5043 0.3655; neighbours 6 O at 1.82–2.40 Å
V ×1 at 0.0000 0.5049 0.0000; neighbours 6 O at 1.96–2.11 Å
O ×2 at 0.1857 0.9867 0.3809; neighbours 1 Al at 1.72 Å, 2 V at 2.00–2.15 Å, 2 Ba at 2.88–3.06 Å
O ×2 at 0.6761 0.4420 0.4163; neighbours 1 Al at 1.86 Å, 3 V at 1.97–2.40 Å, 2 Ba at 3.17–3.50 Å
O ×1 at 0.5000 0.5041 0.0000; neighbours 2 V at 1.96 Å, 4 Ba at 2.78 Å
O ×2 at 0.0742 0.5039 0.1962; neighbours 2 V at 1.82–2.11 Å, 4 Ba at 2.83–2.87 Å
O ×1 at 0.0000 0.0044 0.0000; neighbours 2 V at 2.06 Å, 4 Ba at 2.71 Å
Volume 173.7 Å³ per formula unit, formation energy -905 kcal/mol

---

## SmHO2 polymorphs (±0.6 kcal/mol)

A) P2_1/m, 47.1 Å³ per formula unit, relative energy 0.0 kcal/mol; a = 4.340 Å, b = 3.737 Å, c = 6.119 Å, β = 108.2 °
   Sm (0.669, 0.250, 0.309): 7 O at 2.31–2.50 Å
   H (0.980, 0.750, 0.075): 1 O at 0.96 Å
   O (0.236, 0.250, 0.454): 4 Sm at 2.31–2.34 Å
   O (0.754, 0.750, 0.062): 1 H at 0.96 Å, 3 Sm at 2.43–2.50 Å

B) Pnma, 51.6 Å³ per formula unit, relative energy 4.9 kcal/mol; a = 11.100 Å, b = 3.647 Å, c = 5.100 Å
   Sm (0.355, 0.750, 0.611): 6 O at 2.26–2.46 Å
   H (0.100, 0.750, 0.650): 1 O at 0.98 Å
   O (0.570, 0.750, 0.669): 1 H at 0.98 Å, 3 Sm at 2.41–2.46 Å
   O (0.811, 0.250, 0.646): 3 Sm at 2.26 Å

---

## SmH3 polymorphs

a) Fm-3m, 36.0 Å³ per formula unit, relative energy 2.2 kcal/mol; a = 5.242 Å
   Sm (0.000, 0.000, 0.000): 14 H at 2.27–2.62 Å
   H (0.750, 0.250, 0.750): 4 Sm at 2.27 Å
   H (0.500, 0.000, 0.000): 6 Sm at 2.62 Å

b) P-3c1, 40.5 Å³ per formula unit, relative energy 0.0 kcal/mol; a = 6.472 Å, c = 6.700 Å
   Sm (0.664, 0.000, 0.750): 11 H at 2.18–2.52 Å
   H (0.323, 0.975, 0.907): 4 Sm at 2.30–2.52 Å
   H (0.000, 0.000, 0.750): 3 Sm at 2.18 Å
   H (0.667, 0.333, 0.813): 3 Sm at 2.19 Å